Crystal structure (calculated, ±0.03 eV per atom)

### Ge5As2Te8
Space group P1 (No. 1), 15 atoms in the conventional cell
Cell: a = 4.133 Å, b = 4.180 Å, c = 26.450 Å, α = 89.33 °, β = 89.72 °, γ = 61.20 °
Ge ×1 at 0.9855 0.0220 0.0003; neighbours 4 Te at 2.79–3.04 Å
Ge ×1 at 0.3152 0.3736 0.2612; neighbours 4 Te at 2.79–3.08 Å
Ge ×1 at 0.6528 0.6943 0.1304; neighbours 4 Te at 2.79–3.05 Å
Ge ×1 at 0.6389 0.6882 0.7397; neighbours 5 Te at 2.79–3.09 Å
Ge ×1 at 0.3150 0.3528 0.8703; neighbours 4 Te at 2.79–3.02 Å
Te ×1 at 0.6869 0.6501 0.3231; neighbours 1 As at 2.78 Å, 2 Ge at 2.81–2.86 Å
Te ×1 at 0.6989 0.6221 0.9345; neighbours 4 Ge at 2.79–3.04 Å
Te ×1 at 0.3515 0.2983 0.6758; neighbours 3 Ge at 2.79–3.09 Å, 2 As at 2.81–3.03 Å
Te ×1 at 0.3658 0.2916 0.0642; neighbours 4 Ge at 2.79–3.05 Å
Te ×1 at 0.0299 0.9554 0.8048; neighbours 4 Ge at 2.79–3.02 Å
Te ×1 at 0.0303 0.9641 0.1939; neighbours 4 Ge at 2.79–3.08 Å
Te ×1 at 0.6743 0.6433 0.5496; neighbours 3 As at 2.70–3.06 Å
Te ×1 at 0.3443 0.3321 0.4512; neighbours 2 As at 2.72–2.76 Å
As ×1 at 0.9464 0.0329 0.6076; neighbours 5 Te at 2.70–3.06 Å
As ×1 at 0.9643 0.0793 0.3933; neighbours 3 Te at 2.72–2.78 Å
Volume 400.4 Å³ per formula unit, formation energy -0.55 eV per formula unit